Relaxed crystal structure (computed, ±0.7 kcal/mol per atom)

### KEuDySeO6
Space group F-43m (No. 216), 40 atoms in the conventional cell
Cell: a = 7.986 Å
K ×4 at 0.2500 0.7500 0.2500
Eu ×4 at 0.7500 0.7500 0.2500
Dy ×4 at 0.0000 0.0000 0.5000
Se ×4 at 0.0000 0.5000 0.5000
O ×24 at 0.7759 0.5000 0.5000
Volume 127.3 Å³ per formula unit, formation energy -537 kcal/mol
Same arrangement of atoms: NaSrDySeO6, KZnPrWO6, BaCaSmBiO6, NaBaNdMnO6

---

Crystal structures of NaEuDySeO6 (±1.5 kcal/mol)

1) P1, 131.2 Å³ per formula unit, relative energy 0.0 kcal/mol; a = 8.001 Å, b = 8.018 Å, c = 8.179 Å, α = 89.9 °, β = 89.7 °, γ = 89.6 °
   Na: 5 to 8 O at 2.29–3.02 Å
   Eu: 6 to 11 O at 2.16–3.25 Å
   Dy: 6 to 7 O at 2.06–2.97 Å
   Se: 3 to 6 O at 1.70–1.88 Å
   O: 1 to 2 Dy at 2.06–2.97 Å, 0 to 2 Eu at 2.16–3.25 Å, 0 to 2 Na at 2.29–3.02 Å, 0 to 1 Se at 1.70–1.88 Å

2) F-43m, 124.7 Å³ per formula unit, relative energy 12.0 kcal/mol; a = 7.930 Å
   Na: 12 O at 2.81 Å
   Eu: 12 O at 2.81 Å
   Dy: 6 O at 2.19 Å
   Se: 6 O at 1.78 Å
   O: 1 Se at 1.78 Å, 1 Dy at 2.19 Å, 2 Na at 2.81 Å, 2 Eu at 2.81 Å

---

Crystal structures of BaEuDySnO6

a) P2/c, 143.1 Å³ per formula unit, energy above the lowest 0.0 kcal/mol; a = 8.298 Å, b = 8.251 Å, c = 11.775 Å, β = 134.8 °
   Ba: 10 to 12 O at 2.62–3.58 Å
   Eu: 8 O at 2.30–3.19 Å
   Dy: 6 O at 2.20–2.28 Å
   Sn: 6 O at 2.03–2.12 Å
   O: 1 Sn at 2.03–2.12 Å, 1 Dy at 2.20–2.28 Å, 1 to 2 Eu at 2.30–3.19 Å, 1 to 2 Ba at 2.62–3.58 Å

b) F-43m, 145.5 Å³ per formula unit, energy above the lowest 46.3 kcal/mol; a = 8.349 Å
   Ba: 12 O at 2.95 Å
   Eu: 12 O at 2.95 Å
   Dy: 6 O at 2.15 Å
   Sn: 6 O at 2.02 Å
   O: 1 Sn at 2.02 Å, 1 Dy at 2.15 Å, 2 Eu at 2.95 Å, 2 Ba at 2.95 Å